## Crystal structures (computed, from a machine-learned potential, ±0.05 eV/atom)

### TiCrRe2
Space group P4/mmm (No. 123), 4 atoms in the conventional cell
Cell: a = 4.299 Å, c = 3.034 Å
Ti ×1 at 0.0000 0.0000 0.0000; neighbours 8 Re at 2.63 Å, 2 Ti at 3.03 Å, 4 Cr at 3.04 Å
Cr ×1 at 0.5000 0.5000 0.0000; neighbours 8 Re at 2.63 Å, 2 Cr at 3.03 Å, 4 Ti at 3.04 Å
Re ×2 at 0.5000 0.0000 0.5000; neighbours 4 Cr at 2.63 Å, 4 Ti at 2.63 Å, 6 Re at 3.03 Å
Volume 56.1 Å³ per formula unit, formation energy -0.170 eV/atom

### KNaO3
Space group P1 (No. 1), 5 atoms in the conventional cell
Cell: a = 4.084 Å, b = 4.633 Å, c = 4.846 Å, α = 75.04 °, β = 69.01 °, γ = 70.87 °
K ×1 at 0.4596 0.4560 0.4285; neighbours 10 O at 2.55–3.38 Å
Na ×1 at 0.9903 0.9693 0.9586; neighbours 6 O at 2.29–2.63 Å
O ×1 at 0.1372 0.4171 0.0122; neighbours 1 O at 1.46 Å, 2 Na at 2.39–2.44 Å, 3 K at 2.64–2.84 Å
O ×1 at 0.3286 0.1242 0.1546; neighbours 2 O at 1.46 Å, 2 Na at 2.29–2.44 Å, 4 K at 2.55–3.38 Å
O ×1 at 0.0843 0.0335 0.4460; neighbours 1 O at 1.46 Å, 2 Na at 2.33–2.63 Å, 3 K at 2.62–2.82 Å
Volume 79.8 Å³ per formula unit, formation energy -1.016 eV/atom

### Li7Mn5O12
Space group P-1 (No. 2), 48 atoms in the conventional cell
Cell: a = 6.379 Å, b = 7.638 Å, c = 8.805 Å, α = 83.16 °, β = 76.43 °, γ = 87.21 °
Li ×2 at 0.2464 0.7558 0.2500; neighbours 6 O at 2.01–2.17 Å
Li ×2 at 0.8710 0.8851 0.1165; neighbours 6 O at 2.00–2.47 Å
Li ×2 at 0.3750 0.3789 0.6177; neighbours 6 O at 2.00–2.45 Å
Li ×2 at 0.8862 0.8681 0.4608; neighbours 6 O at 1.99–2.45 Å
Li ×2 at 0.3871 0.3720 0.9500; neighbours 6 O at 2.05–2.20 Å
Li ×2 at 0.8786 0.8845 0.7861; neighbours 6 O at 2.06–2.18 Å
Li ×2 at 0.3757 0.3814 0.2969; neighbours 6 O at 2.00–2.36 Å
Mn ×1 at 0.0000 0.5000 0.5000; neighbours 6 O at 1.90–1.94 Å, 2 Mn at 2.80 Å
Mn ×1 at 0.5000 0.0000 0.0000; neighbours 6 O at 1.91 Å, 2 Mn at 2.82 Å
Mn ×2 at 0.5095 0.9964 0.6692; neighbours 6 O at 1.86–2.22 Å
Mn ×2 at 0.9986 0.5022 0.1690; neighbours 6 O at 1.90–2.20 Å
Mn ×2 at 0.2516 0.7434 0.9229; neighbours 6 O at 1.88–2.00 Å, 1 Mn at 2.82 Å
Mn ×2 at 0.7495 0.2472 0.4245; neighbours 6 O at 1.91–2.28 Å, 1 Mn at 2.80 Å
O ×2 at 0.9423 0.6597 0.3254; neighbours 2 Mn at 1.90–1.94 Å, 4 Li at 2.00–2.47 Å
O ×2 at 0.4461 0.1565 0.8253; neighbours 2 Mn at 1.91 Å, 4 Li at 2.00–2.45 Å
O ×2 at 0.4519 0.1914 0.1264; neighbours 3 Mn at 1.91–2.22 Å, 3 Li at 2.05–2.17 Å
O ×2 at 0.9512 0.6831 0.6325; neighbours 3 Mn at 1.90–2.19 Å, 3 Li at 2.04–2.13 Å
O ×2 at 0.4525 0.1868 0.4723; neighbours 3 Mn at 1.91–2.21 Å, 3 Li at 2.03–2.15 Å
O ×2 at 0.9581 0.6882 0.9665; neighbours 3 Mn at 1.88–2.20 Å, 3 Li at 2.09–2.20 Å
O ×2 at 0.2047 0.9306 0.0507; neighbours 2 Mn at 1.89–1.92 Å, 4 Li at 2.04–2.14 Å
O ×2 at 0.7047 0.4333 0.5557; neighbours 2 Mn at 1.91 Å, 4 Li at 2.00–2.17 Å
O ×2 at 0.2006 0.9471 0.3932; neighbours 2 Mn at 1.86–2.12 Å, 4 Li at 1.99–2.06 Å
O ×2 at 0.7102 0.4239 0.9099; neighbours 2 Mn at 1.88–1.91 Å, 4 Li at 2.05–2.36 Å
O ×2 at 0.6979 0.4365 0.2157; neighbours 3 Mn at 1.91–2.28 Å, 3 Li at 2.06–2.11 Å
O ×2 at 0.2094 0.9117 0.7395; neighbours 3 Mn at 1.96–2.00 Å, 3 Li at 2.07–2.45 Å
Volume 207.0 Å³ per formula unit, formation energy -2.180 eV/atom